## Relaxed crystal structure (calculated, machine-learned potential, ±0.03 eV per atom)

Li2Ti3O7
Space group C2/c (No. 15), 48 atoms in the conventional cell
Cell: a = 10.179 Å, b = 4.883 Å, c = 10.410 Å, β = 90.93 °
Li ×8 at 0.3521 0.8205 0.3143; neighbours 5 O at 2.06–2.26 Å
Ti ×4 at 0.2500 0.2500 0.5000; neighbours 6 O at 1.85–2.03 Å
Ti ×8 at 0.4395 0.3199 0.1035; neighbours 5 O at 1.80–2.12 Å
O ×8 at 0.1848 0.0602 0.3377; neighbours 2 Ti at 1.84–2.03 Å, 2 Li at 2.06–2.08 Å
O ×8 at 0.3952 0.4775 0.4279; neighbours 3 Ti at 1.88–2.12 Å, 1 Li at 2.09 Å
O ×8 at 0.3691 0.0325 0.0193; neighbours 2 Ti at 1.80–1.85 Å, 1 Li at 2.26 Å
O ×4 at 0.5000 0.1251 0.2500; neighbours 2 Ti at 1.89 Å, 2 Li at 2.23 Å
Volume 129.3 Å³ per formula unit, formation energy -36.08 eV per formula unit